## Relaxed crystal structures (calculated, machine-learned potential, ±5 kJ/mol per atom)

### LiV2O2F3
Space group C2/m (No. 12), 32 atoms in the conventional cell
Cell: a = 9.741 Å, b = 3.887 Å, c = 9.829 Å, β = 90.65 °
Li ×4 at 0.5969 0.5000 0.5926; neighbours 5 F at 1.85–2.31 Å
V ×4 at 0.6358 0.5000 0.9486; neighbours 5 O at 1.88–2.07 Å, 1 F at 2.19 Å, 1 V at 2.84 Å
V ×4 at 0.7017 0.5000 0.2425; neighbours 2 O at 1.91–2.00 Å, 4 F at 1.91–1.98 Å
O ×4 at 0.5424 0.5000 0.1268; neighbours 3 V at 1.88–1.98 Å
O ×4 at 0.6898 0.0000 0.9287; neighbours 4 V at 2.00–2.07 Å
F ×4 at 0.5932 0.5000 0.4036; neighbours 2 Li at 1.85 Å, 1 V at 1.91 Å
F ×4 at 0.6393 0.0000 0.6397; neighbours 1 V at 1.92 Å, 2 Li at 2.04 Å
F ×4 at 0.7599 0.5000 0.7647; neighbours 3 V at 1.98–2.19 Å, 1 Li at 2.31 Å
Volume 93.0 Å³ per formula unit, formation energy -2205 kJ/mol

### Cu2ZrO12F8
Space group C2/c (No. 15), 92 atoms in the conventional cell
Cell: a = 15.830 Å, b = 5.679 Å, c = 16.660 Å, β = 115.37 °
Zr ×4 at 0.5000 0.6903 0.7500; neighbours 6 F at 1.96–2.07 Å
Cu ×8 at 0.6532 0.2022 0.7130; neighbours 2 O at 1.86–2.12 Å, 3 F at 1.90–2.06 Å
O ×8 at 0.7776 0.2345 0.7935; neighbours 1 F at 1.47 Å, 1 Cu at 1.86 Å
O ×8 at 0.5506 0.2054 0.5797; neighbours 1 O at 1.29 Å, 1 Cu at 2.12 Å
O ×8 at 0.7761 0.0340 0.9658; neighbours 1 O at 1.21 Å
O ×8 at 0.4609 0.1974 0.5532; neighbours 2 O at 1.23–1.29 Å
O ×8 at 0.7283 0.3528 0.5735; neighbours 1 O at 1.21 Å
O ×8 at 0.5689 0.1878 0.8895; neighbours 1 O at 1.23 Å
F ×8 at 0.4052 0.4363 0.7470; neighbours 1 Cu at 1.90 Å, 1 Zr at 2.07 Å
F ×8 at 0.4509 0.6734 0.6200; neighbours 1 Zr at 1.96 Å
F ×8 at 0.7093 0.9574 0.6578; neighbours 1 O at 1.47 Å, 1 Cu at 2.06 Å
F ×8 at 0.4104 0.9419 0.7460; neighbours 1 Zr at 1.99 Å, 1 Cu at 2.06 Å
Volume 338.3 Å³ per formula unit, formation energy -2110 kJ/mol

### KTaPt
Space group F-43m (No. 216), 12 atoms in the conventional cell
Cell: a = 6.406 Å
K ×4 at 0.0000 0.5000 0.0000; neighbours 4 Ta at 2.77 Å, 6 Pt at 3.20 Å, 12 K at 4.53 Å
Ta ×4 at 0.2500 0.2500 0.2500; neighbours 4 Pt at 2.77 Å, 4 K at 2.77 Å
Pt ×4 at 0.0000 0.5000 0.5000; neighbours 4 Ta at 2.77 Å, 6 K at 3.20 Å
Volume 65.7 Å³ per formula unit, formation energy 388 kJ/mol

### BaLaBi2S6
Space group P2_1/c (No. 14), 40 atoms in the conventional cell
Cell: a = 4.218 Å, b = 14.755 Å, c = 16.294 Å, β = 92.51 °
Ba ×4 at 0.2595 0.2894 0.1705; neighbours 9 S at 3.13–3.62 Å
La ×4 at 0.2998 0.1256 0.4061; neighbours 9 S at 2.91–3.20 Å
Bi ×4 at 0.7482 0.4771 0.6988; neighbours 6 S at 2.59–3.16 Å
Bi ×4 at 0.7277 0.1293 0.9690; neighbours 6 S at 2.56–3.35 Å
S ×4 at 0.3263 0.9633 0.2972; neighbours 2 Bi at 2.60–2.99 Å, 1 La at 2.99 Å, 2 Ba at 3.14–3.62 Å
S ×4 at 0.2281 0.7069 0.9797; neighbours 1 Bi at 2.56 Å, 2 La at 2.92–3.20 Å, 2 Ba at 3.13–3.34 Å
S ×4 at 0.3045 0.0883 0.0892; neighbours 5 Bi at 2.71–3.35 Å, 1 Ba at 3.26 Å
S ×4 at 0.8425 0.9874 0.4484; neighbours 1 S at 2.13 Å, 3 La at 2.91–3.12 Å, 1 Ba at 3.52 Å
S ×4 at 0.2188 0.8267 0.7194; neighbours 1 Bi at 2.59 Å, 2 La at 3.01–3.03 Å, 2 Ba at 3.25–3.26 Å
S ×4 at 0.2552 0.1739 0.8683; neighbours 3 Bi at 2.61–3.10 Å, 1 La at 3.03 Å, 1 Ba at 3.27 Å
Volume 253.3 Å³ per formula unit, formation energy -1287 kJ/mol